## Crystal structures (computed, machine-learned potential, ±5 kJ/mol per atom)

CuH8C4N2O6
Space group P2_1/c (No. 14), 42 atoms in the conventional cell
Cell: a = 7.689 Å, b = 7.843 Å, c = 7.950 Å, β = 114.25 °
Cu ×2 at 0.5000 0.5000 0.0000
H ×4 at 0.1622 0.5421 0.1412
H ×4 at 0.7667 0.1402 0.1401
H ×4 at 0.5869 0.7200 0.3241
H ×4 at 0.9215 0.6761 0.3206
C ×4 at 0.4845 0.7067 0.7093
C ×4 at 0.9475 0.6179 0.2076
N ×4 at 0.8708 0.4052 0.7585
O ×4 at 0.1871 0.4220 0.9393
O ×4 at 0.5736 0.0665 0.7577
O ×4 at 0.4283 0.7678 0.5490
Volume 218.6 Å³ per formula unit, formation energy -1446 kJ/mol

---

O2
Space group P-1 (No. 2), 8 atoms in the conventional cell
Cell: a = 4.368 Å, b = 6.159 Å, c = 6.272 Å, α = 114.56 °, β = 104.32 °, γ = 102.17 °
O ×2 at 0.5647 0.9214 0.9940
O ×2 at 0.9365 0.5793 0.0050
O ×2 at 0.1818 0.3253 0.4982
O ×2 at 0.3189 0.1767 0.5065
Volume 34.7 Å³ per formula unit, formation energy -11 kJ/mol